Reactions of solids, 0 K (computed, from a machine-learned potential)

3 BaS + Al2Se3 ⟶ 3 BaSe + Al2S3
Formation energies (kcal/mol): BaS -113.1; Al2Se3 -121.5; BaSe -110.4; Al2S3 -152.5.
ΔE = 3×(-110.4) + 1×(-152.5) − 3×(-113.1) − 1×(-121.5) ≈ -23 ± 8 kcal/mol

3 BaO + Nd2Te3 ⟶ 3 BaTe + Nd2O3
Formation energies (kcal/mol): BaO -132; Nd2Te3 -199; BaTe -97; Nd2O3 -432.
ΔE = 3×(-97) + 1×(-432) − 3×(-132) − 1×(-199) = -128 ± 8 kcal/mol